## Relaxed crystal structures (calculated, ±0.05 eV/atom)

### Li7Mn5O12
Space group P-1 (No. 2), 48 atoms in the conventional cell
Cell: a = 7.582 Å, b = 7.589 Å, c = 8.163 Å, α = 74.74 °, β = 74.67 °, γ = 67.56 °
Li ×1 at 0.0000 0.0000 0.5000; neighbours 6 O at 2.04–2.29 Å
Li ×1 at 0.5000 0.5000 0.0000; neighbours 6 O at 2.09–2.30 Å
Li ×2 at 0.7487 0.2493 0.2505; neighbours 6 O at 2.04–2.12 Å
Li ×2 at 0.2474 0.7491 0.2518; neighbours 6 O at 2.00–2.11 Å
Li ×2 at 0.1469 0.1850 0.6669; neighbours 6 O at 2.05–2.43 Å
Li ×2 at 0.6411 0.6788 0.1686; neighbours 5 O at 1.96–2.17 Å
Li ×2 at 0.0894 0.5866 0.5827; neighbours 6 O at 2.04–2.19 Å
Li ×2 at 0.5831 0.0931 0.0749; neighbours 6 O at 2.02–2.21 Å
Mn ×1 at 0.5000 0.5000 0.5000; neighbours 6 O at 1.90–1.93 Å
Mn ×1 at 0.0000 0.0000 0.0000; neighbours 6 O at 1.90–1.92 Å
Mn ×2 at 0.3246 0.3418 0.3337; neighbours 6 O at 1.88–2.13 Å
Mn ×2 at 0.8256 0.8415 0.8367; neighbours 6 O at 1.87–1.96 Å
Mn ×2 at 0.0862 0.5830 0.0844; neighbours 6 O at 1.89–2.23 Å
Mn ×2 at 0.5819 0.0876 0.5845; neighbours 6 O at 1.89–2.19 Å
O ×2 at 0.0518 0.6030 0.8506; neighbours 3 Mn at 1.95 Å, 2 Li at 2.09–2.16 Å
O ×2 at 0.5577 0.0947 0.3502; neighbours 3 Mn at 1.94–2.03 Å, 3 Li at 2.08–2.43 Å
O ×2 at 0.9933 0.9924 0.7680; neighbours 2 Mn at 1.91–1.92 Å, 4 Li at 2.08–2.16 Å
O ×2 at 0.4894 0.4916 0.2688; neighbours 2 Mn at 1.88–1.93 Å, 4 Li at 2.04–2.16 Å
O ×2 at 0.3962 0.9376 0.1796; neighbours 2 Mn at 1.87–1.93 Å, 4 Li at 2.03–2.13 Å
O ×2 at 0.9068 0.4300 0.6820; neighbours 2 Mn at 1.90–1.94 Å, 4 Li at 2.00–2.19 Å
O ×2 at 0.2197 0.7640 0.0031; neighbours 2 Mn at 1.89–1.92 Å, 4 Li at 2.05–2.30 Å
O ×2 at 0.7209 0.2637 0.5023; neighbours 2 Mn at 1.89–1.93 Å, 4 Li at 2.04–2.29 Å
O ×2 at 0.1704 0.1465 0.9324; neighbours 3 Mn at 1.90–2.23 Å, 3 Li at 2.05–2.17 Å
O ×2 at 0.6658 0.6517 0.4105; neighbours 3 Mn at 1.90–2.15 Å, 3 Li at 1.98–2.10 Å
O ×2 at 0.3316 0.3200 0.0771; neighbours 3 Mn at 1.91–2.15 Å, 3 Li at 1.96–2.09 Å
O ×2 at 0.8366 0.8231 0.6030; neighbours 3 Mn at 1.93–2.19 Å, 3 Li at 2.04–2.19 Å
Volume 205.9 Å³ per formula unit, formation energy -2.176 eV/atom

### HoZrRu2
Space group Fm-3m (No. 225), 16 atoms in the conventional cell
Cell: a = 6.585 Å
Ho ×4 at 0.5000 0.0000 0.0000; neighbours 8 Ru at 2.85 Å, 6 Zr at 3.29 Å, 12 Ho at 4.66 Å
Zr ×4 at 0.0000 0.5000 0.5000; neighbours 8 Ru at 2.85 Å, 6 Ho at 3.29 Å
Ru ×8 at 0.2500 0.2500 0.2500; neighbours 4 Zr at 2.85 Å, 4 Ho at 2.85 Å, 6 Ru at 3.29 Å
Volume 71.4 Å³ per formula unit, formation energy -0.519 eV/atom
Same arrangement of atoms: GdTmIr2, PaRu2Sn, ErRh2Tl, TaCo2Ga

### MgCo5MnO12
Space group P1 (No. 1), 19 atoms in the conventional cell
Cell: a = 4.839 Å, b = 4.840 Å, c = 9.331 Å, α = 85.02 °, β = 79.97 °, γ = 60.03 °
Mg ×1 at 0.7449 0.3370 0.7523; neighbours 6 O at 2.09–2.12 Å
Mn ×1 at 0.9968 0.9953 0.0192; neighbours 6 O at 1.86–1.95 Å
Co ×1 at 0.1669 0.6696 0.4896; neighbours 6 O at 1.85–1.91 Å
Co ×1 at 0.6613 0.6672 0.0162; neighbours 6 O at 1.85–1.95 Å
Co ×1 at 0.3262 0.3318 0.0162; neighbours 6 O at 1.85–1.95 Å
Co ×1 at 0.8396 0.3361 0.4719; neighbours 6 O at 1.84–1.91 Å
Co ×1 at 0.5003 0.0028 0.4896; neighbours 6 O at 1.85–1.91 Å
O ×1 at 0.3743 0.6563 0.9047; neighbours 2 Co at 1.90 Å, 1 Mn at 1.95 Å, 1 Mg at 2.09 Å
O ×1 at 0.9600 0.6617 0.1179; neighbours 2 Co at 1.85 Å, 1 Mn at 1.86 Å
O ×1 at 0.4804 0.3362 0.5942; neighbours 3 Co at 1.91 Å, 1 Mg at 2.12 Å
O ×1 at 0.7984 0.6545 0.5942; neighbours 3 Co at 1.91 Å, 1 Mg at 2.12 Å
O ×1 at 0.2126 0.3361 0.3864; neighbours 3 Co at 1.84 Å
O ×1 at 0.8685 0.9917 0.3859; neighbours 3 Co at 1.84 Å
O ×1 at 0.5240 0.6804 0.3864; neighbours 3 Co at 1.84 Å
O ×1 at 0.0217 0.3318 0.9047; neighbours 2 Co at 1.90–1.95 Å, 1 Mn at 1.91 Å, 1 Mg at 2.11 Å
O ×1 at 0.6989 0.0090 0.9046; neighbours 2 Co at 1.90–1.95 Å, 1 Mn at 1.91 Å, 1 Mg at 2.11 Å
O ×1 at 0.6243 0.3351 0.1178; neighbours 2 Co at 1.86 Å, 1 Mn at 1.88 Å
O ×1 at 0.2971 0.9993 0.1179; neighbours 2 Co at 1.85 Å, 1 Mn at 1.86 Å
O ×1 at 0.1164 0.0182 0.5942; neighbours 3 Co at 1.91 Å, 1 Mg at 2.12 Å
Volume 186.4 Å³ per formula unit, formation energy -1.382 eV/atom

### BaFeO3
Space group C2 (No. 5), 40 atoms in the conventional cell
Cell: a = 9.777 Å, b = 5.680 Å, c = 9.825 Å, β = 109.68 °
Ba ×4 at 0.7129 0.2850 0.6374; neighbours 12 O at 2.81–2.97 Å
Ba ×4 at 0.6265 0.7991 0.8809; neighbours 12 O at 2.77–2.99 Å
Fe ×4 at 0.0918 0.7832 0.2774; neighbours 6 O at 1.82–2.22 Å, 1 Fe at 2.57 Å
Fe ×2 at 0.0000 0.8170 0.0000; neighbours 6 O at 1.81–1.90 Å, 2 Fe at 2.57 Å
Fe ×2 at 0.0000 0.2910 0.5000; neighbours 6 O at 1.92–2.08 Å
O ×4 at 0.2133 0.2811 0.6245; neighbours 2 Fe at 1.82–2.03 Å, 4 Ba at 2.82–2.92 Å
O ×4 at 0.4538 0.5219 0.6219; neighbours 2 Fe at 1.82–2.08 Å, 4 Ba at 2.83–2.99 Å
O ×4 at 0.0390 0.5219 0.3754; neighbours 2 Fe at 1.92 Å, 4 Ba at 2.80–2.97 Å
O ×4 at 0.6163 0.0850 0.1263; neighbours 2 Fe at 1.90–1.94 Å, 4 Ba at 2.82–2.94 Å
O ×4 at 0.1191 0.0338 0.1149; neighbours 2 Fe at 1.81–2.22 Å, 4 Ba at 2.77–2.85 Å
O ×4 at 0.8981 0.8018 0.1295; neighbours 2 Fe at 1.86–1.96 Å, 4 Ba at 2.83–2.94 Å
Volume 64.2 Å³ per formula unit, formation energy -2.237 eV/atom